Relaxed crystal structure (computed, ±3 kJ/mol per atom)

### TlTmSe2
Space group R-3m (No. 166), 12 atoms in the conventional cell
Cell: a = 4.102 Å, c = 22.919 Å
Tm ×3 at 0.6667 0.3333 0.3333
Tl ×3 at 0.3333 0.6667 0.1667
Se ×6 at 0.0000 0.0000 0.2658
Volume 111.3 Å³ per formula unit, formation energy -592 kJ/mol
Same arrangement of atoms: KYS2, TlYbS2, TlSmSe2, NaTiS2

Relaxed crystal structures (±0.05 eV per atom)

### Li3MnVP2O8F2
Space group P1 (No. 1), 17 atoms in the conventional cell
Cell: a = 5.175 Å, b = 5.318 Å, c = 7.277 Å, α = 107.58 °, β = 107.47 °, γ = 96.53 °
Li ×1 at 0.7472 0.4051 0.8501; neighbours 1 F at 1.86 Å, 4 O at 1.98–2.23 Å
Li ×1 at 0.5019 0.9915 0.4972; neighbours 4 O at 1.99–2.26 Å, 2 F at 1.99 Å
Li ×1 at 0.2514 0.5887 0.1462; neighbours 1 F at 1.86 Å, 4 O at 1.97–2.22 Å
Mn ×1 at 0.0022 0.9993 0.4996; neighbours 4 O at 2.08–2.15 Å, 2 F at 2.11 Å
V ×1 at 0.0007 0.9981 0.9994; neighbours 4 O at 1.94–2.03 Å, 2 F at 2.00 Å
P ×1 at 0.3459 0.6381 0.7605; neighbours 4 O at 1.51–1.56 Å
P ×1 at 0.6557 0.3586 0.2386; neighbours 4 O at 1.51–1.56 Å
O ×1 at 0.6431 0.7592 0.9254; neighbours 1 P at 1.56 Å, 1 V at 1.94 Å, 1 Li at 1.98 Å
O ×1 at 0.2839 0.7802 0.6064; neighbours 1 P at 1.51 Å, 1 Li at 1.99 Å, 1 Mn at 2.08 Å
O ×1 at 0.3463 0.3402 0.6639; neighbours 1 P at 1.53 Å, 2 Li at 2.03–2.26 Å, 1 Mn at 2.14 Å
O ×1 at 0.8656 0.3305 0.1212; neighbours 1 P at 1.56 Å, 1 V at 2.03 Å, 2 Li at 2.06–2.22 Å
O ×1 at 0.1355 0.6660 0.8774; neighbours 1 P at 1.56 Å, 1 V at 2.02 Å, 2 Li at 2.05–2.23 Å
O ×1 at 0.6555 0.6568 0.3354; neighbours 1 P at 1.53 Å, 2 Li at 2.05–2.19 Å, 1 Mn at 2.15 Å
O ×1 at 0.7179 0.2161 0.3924; neighbours 1 P at 1.51 Å, 1 Li at 2.00 Å, 1 Mn at 2.08 Å
O ×1 at 0.3583 0.2375 0.0738; neighbours 1 P at 1.56 Å, 1 V at 1.95 Å, 1 Li at 1.97 Å
F ×1 at 0.1564 0.9142 0.2557; neighbours 2 Li at 1.86–1.99 Å, 1 V at 2.00 Å, 1 Mn at 2.11 Å
F ×1 at 0.8457 0.0809 0.7427; neighbours 2 Li at 1.86–1.99 Å, 1 V at 2.00 Å, 1 Mn at 2.11 Å
Volume 177.4 Å³ per formula unit, formation energy −46.03 eV per formula unit

---

### Pr2Se3O9
Space group P2_1/c (No. 14), 168 atoms in the conventional cell
Cell: a = 16.712 Å, b = 7.011 Å, c = 24.298 Å, β = 120.17 °
Pr ×4 at 0.5468 0.6716 0.9474; neighbours 9 O at 2.44–2.82 Å
Pr ×4 at 0.9155 0.6740 0.7378; neighbours 10 O at 2.39–3.14 Å
Pr ×4 at 0.9507 0.6454 0.0875; neighbours 9 O at 2.35–2.72 Å
Pr ×4 at 0.5506 0.6783 0.2868; neighbours 9 O at 2.41–2.74 Å
Pr ×4 at 0.4017 0.1420 0.8630; neighbours 10 O at 2.40–3.18 Å
Pr ×4 at 0.9448 0.8519 0.9111; neighbours 9 O at 2.37–2.67 Å
Se ×4 at 0.2447 0.3817 0.5482; neighbours 3 O at 1.67–1.71 Å
Se ×4 at 0.7526 0.9071 0.2913; neighbours 3 O at 1.69–1.70 Å
Se ×4 at 0.6315 0.1452 0.7004; neighbours 3 O at 1.69–1.73 Å
Se ×4 at 0.3773 0.8064 0.6371; neighbours 3 O at 1.65–1.73 Å
Se ×4 at 0.3803 0.6815 0.4834; neighbours 3 O at 1.69–1.71 Å
Se ×4 at 0.2544 0.4164 0.8878; neighbours 3 O at 1.68 Å
Se ×4 at 0.8689 0.1671 0.1035; neighbours 3 O at 1.66–1.73 Å
Se ×4 at 0.8784 0.1779 0.7692; neighbours 3 O at 1.69–1.72 Å
Se ×4 at 0.8802 0.1825 0.4459; neighbours 3 O at 1.68–1.74 Å
O ×4 at 0.7391 0.4765 0.7265; neighbours 1 Se at 1.69 Å, 2 Pr at 2.54–3.14 Å
O ×4 at 0.4267 0.4854 0.8595; neighbours 1 Se at 1.70 Å, 2 Pr at 2.45 Å
O ×4 at 0.4764 0.8327 0.1727; neighbours 1 Se at 1.73 Å, 3 Pr at 2.59–2.74 Å
O ×4 at 0.2014 0.4036 0.5974; neighbours 1 Se at 1.69 Å, 1 Pr at 2.37 Å
O ×4 at 0.5521 0.1730 0.1630; neighbours 1 Se at 1.73 Å, 3 Pr at 2.52–2.58 Å
O ×4 at 0.9572 0.1394 0.2921; neighbours 1 Se at 1.72 Å, 3 Pr at 2.48–2.88 Å
O ×4 at 0.9058 0.3560 0.0211; neighbours 1 Se at 1.68 Å, 2 Pr at 2.46–2.63 Å
O ×4 at 0.5548 0.0180 0.9605; neighbours 1 Se at 1.69 Å, 2 Pr at 2.44–2.61 Å
O ×4 at 0.0249 0.6701 0.5328; neighbours 1 Se at 1.74 Å, 3 Pr at 2.53–2.58 Å
O ×4 at 0.9462 0.4870 0.2612; neighbours 1 Se at 1.70 Å, 2 Pr at 2.44–2.56 Å
O ×4 at 0.8480 0.8259 0.6268; neighbours 1 Se at 1.69 Å, 2 Pr at 2.35–2.57 Å
O ×4 at 0.6453 0.8029 0.9009; neighbours 1 Se at 1.71 Å, 2 Pr at 2.41–2.59 Å
O ×4 at 0.1531 0.2263 0.6931; neighbours 1 Se at 1.70 Å, 2 Pr at 2.39–2.49 Å
O ×4 at 0.9197 0.5102 0.5833; neighbours 1 Se at 1.71 Å, 2 Pr at 2.46 Å
O ×4 at 0.1927 0.1836 0.5079; neighbours 1 Se at 1.67 Å, 1 Pr at 2.37 Å
O ×4 at 0.1433 0.5801 0.3377; neighbours 1 Se at 1.66 Å, 1 Pr at 2.39 Å
O ×4 at 0.5847 0.0222 0.3049; neighbours 1 Se at 1.71 Å, 2 Pr at 2.47–2.49 Å
O ×4 at 0.3374 0.2463 0.7465; neighbours 1 Se at 1.70 Å, 2 Pr at 2.44–2.58 Å
O ×4 at 0.4035 0.8951 0.2465; neighbours 1 Se at 1.69 Å, 2 Pr at 2.41–2.63 Å
O ×4 at 0.8950 0.3607 0.3429; neighbours 1 Se at 1.69 Å, 2 Pr at 2.47–2.72 Å
O ×4 at 0.3837 0.8734 0.9170; neighbours 1 Se at 1.69 Å, 2 Pr at 2.40–2.82 Å
O ×4 at 0.4623 0.6434 0.0081; neighbours 1 Se at 1.71 Å, 3 Pr at 2.50–3.18 Å
O ×4 at 0.0336 0.6900 0.8576; neighbours 1 Se at 1.73 Å, 3 Pr at 2.57–2.67 Å
O ×4 at 0.0801 0.4931 0.0761; neighbours 1 Se at 1.69 Å, 2 Pr at 2.50–2.55 Å
O ×4 at 0.6629 0.7302 0.0582; neighbours 1 Se at 1.69 Å, 2 Pr at 2.44–2.78 Å
O ×4 at 0.3799 0.9090 0.5767; neighbours 1 Se at 1.65 Å, 1 Pr at 2.44 Å
O ×4 at 0.7506 0.8286 0.6784; neighbours 1 Se at 1.68 Å, 2 Pr at 2.58–2.62 Å
Volume 205.1 Å³ per formula unit, formation energy −29.55 eV per formula unit

---

### BeCo2Al
Space group Fm-3m (No. 225), 16 atoms in the conventional cell
Cell: a = 5.473 Å
Be ×4 at 0.5000 0.5000 0.0000; neighbours 8 Co at 2.37 Å
Al ×4 at 0.5000 0.0000 0.0000; neighbours 8 Co at 2.37 Å
Co ×8 at 0.2500 0.7500 0.2500; neighbours 4 Al at 2.37 Å, 4 Be at 2.37 Å, 6 Co at 2.74 Å
Volume 41.0 Å³ per formula unit, formation energy −1.55 eV per formula unit
Same arrangement of atoms: Sr2TlPb, Nd2HgPb, Sr2ZnIn, Ca2CdGa